Relaxed crystal structure (computed, machine-learned potential, ±1.2 kcal/mol per atom)

### CaH16O10
Space group P1 (No. 1), 54 atoms in the conventional cell
Cell: a = 6.134 Å, b = 6.373 Å, c = 10.758 Å, α = 92.03 °, β = 91.19 °, γ = 90.04 °
Ca ×1 at 0.9877 0.0171 0.7725; neighbours 8 O at 2.29–2.62 Å
Ca ×1 at 0.9844 0.0132 0.2411; neighbours 8 O at 2.30–2.79 Å
H ×1 at 0.6261 0.7579 0.6495; neighbours 1 O at 0.98 Å
H ×1 at 0.5575 0.9874 0.6441; neighbours 1 O at 0.98 Å
H ×1 at 0.3386 0.2660 0.6526; neighbours 1 O at 0.97 Å
H ×1 at 0.2849 0.1267 0.5352; neighbours 1 O at 0.98 Å
H ×1 at 0.9508 0.4385 0.6447; neighbours 1 O at 0.98 Å
H ×1 at 0.8495 0.2854 0.5457; neighbours 1 O at 0.98 Å
H ×1 at 0.2411 0.6450 0.6492; neighbours 1 O at 0.97 Å
H ×1 at 0.0879 0.7055 0.5416; neighbours 1 O at 0.98 Å
H ×1 at 0.6187 0.2477 0.1451; neighbours 1 O at 0.98 Å
H ×1 at 0.6949 0.1229 0.0244; neighbours 1 O at 1.01 Å
H ×1 at 0.3592 0.7218 0.1524; neighbours 1 O at 0.98 Å
H ×1 at 0.3116 0.8873 0.0504; neighbours 1 O at 0.97 Å
H ×1 at 0.7159 0.5936 0.1670; neighbours 1 O at 1.01 Å
H ×1 at 0.9578 0.5316 0.1345; neighbours 1 O at 0.98 Å
H ×1 at 0.2783 0.3695 0.1517; neighbours 1 O at 1.01 Å
H ×1 at 0.1331 0.2927 0.0372; neighbours 1 O at 0.98 Å
H ×1 at 0.3721 0.2701 0.3549; neighbours 1 O at 1.00 Å
H ×1 at 0.4238 0.0324 0.3542; neighbours 1 O at 0.98 Å
H ×1 at 0.6191 0.7318 0.3536; neighbours 1 O at 0.99 Å
H ×1 at 0.6956 0.8873 0.4595; neighbours 1 O at 0.97 Å
H ×1 at 0.2710 0.6055 0.3554; neighbours 1 O at 1.01 Å
H ×1 at 0.0341 0.6415 0.2972; neighbours 1 O at 0.97 Å
H ×1 at 0.9634 0.4094 0.3874; neighbours 1 O at 0.97 Å
H ×1 at 0.7146 0.3710 0.3614; neighbours 1 O at 1.02 Å
H ×1 at 0.4626 0.0086 0.8760; neighbours 1 O at 1.02 Å
H ×1 at 0.3769 0.7774 0.8600; neighbours 1 O at 0.98 Å
H ×1 at 0.7349 0.6468 0.8667; neighbours 1 O at 1.00 Å
H ×1 at 0.6403 0.2726 0.8664; neighbours 1 O at 0.97 Å
H ×1 at 0.0375 0.4621 0.8737; neighbours 1 O at 0.98 Å
H ×1 at 0.2808 0.4042 0.8577; neighbours 1 O at 1.00 Å
H ×1 at 0.8819 0.7187 0.9792; neighbours 1 O at 0.97 Å
H ×1 at 0.6262 0.4304 0.6729; neighbours 1 O at 0.99 Å
O ×1 at 0.6822 0.8953 0.6288; neighbours 2 H at 0.98 Å, 1 Ca at 2.51 Å
O ×1 at 0.2948 0.1246 0.6263; neighbours 2 H at 0.97 Å, 1 Ca at 2.59 Å
O ×1 at 0.8564 0.3151 0.6359; neighbours 2 H at 0.98 Å, 1 Ca at 2.56 Å
O ×1 at 0.0931 0.6913 0.6316; neighbours 2 H at 0.97 Å, 1 Ca at 2.62 Å
O ×1 at 0.6974 0.1213 0.1182; neighbours 2 H at 0.98–1.01 Å, 1 Ca at 2.30 Å
O ×1 at 0.2693 0.8445 0.1323; neighbours 2 H at 0.97 Å, 1 Ca at 2.36 Å
O ×1 at 0.8665 0.6539 0.1540; neighbours 2 H at 0.98–1.01 Å, 1 Ca at 2.54 Å
O ×1 at 0.1327 0.3059 0.1278; neighbours 2 H at 0.98–1.01 Å, 1 Ca at 2.45 Å
O ×1 at 0.3052 0.1308 0.3715; neighbours 2 H at 0.98–1.00 Å, 1 Ca at 2.49 Å
O ×1 at 0.6815 0.8742 0.3692; neighbours 2 H at 0.97–0.99 Å, 1 Ca at 2.52 Å
O ×1 at 0.1221 0.6661 0.3727; neighbours 2 H at 0.97–1.01 Å, 1 Ca at 2.79 Å
O ×1 at 0.8561 0.2973 0.3836; neighbours 2 H at 0.97–1.02 Å, 1 Ca at 2.47 Å
O ×1 at 0.3243 0.9204 0.8786; neighbours 2 H at 0.98–1.02 Å, 1 Ca at 2.43 Å
O ×1 at 0.6863 0.1293 0.8779; neighbours 1 H at 0.97 Å, 1 Ca at 2.29 Å
O ×1 at 0.1346 0.3406 0.8695; neighbours 2 H at 0.98–1.00 Å, 1 Ca at 2.44 Å
O ×1 at 0.8833 0.7014 0.8889; neighbours 2 H at 0.97–1.00 Å, 1 Ca at 2.50 Å
O ×1 at 0.4956 0.5176 0.6900; neighbours 1 H at 0.99 Å, 1 O at 1.48 Å
O ×1 at 0.4932 0.4937 0.1931; neighbours 1 O at 1.49 Å
O ×1 at 0.4974 0.4929 0.3320; neighbours 1 O at 1.49 Å
O ×1 at 0.4994 0.5367 0.8272; neighbours 1 O at 1.48 Å
Volume 210.1 Å³ per formula unit, formation energy −760 kcal/mol

Relaxed crystal structures

CaH2O2
Space group P3m1 (No. 156), 5 atoms in the conventional cell
Cell: a = 3.824 Å, c = 4.602 Å
Ca ×1 at 0.0000 0.0000 0.9740; neighbours 6 O at 2.35–2.45 Å
H ×1 at 0.3333 0.6667 0.0098; neighbours 1 O at 0.97 Å
H ×1 at 0.6667 0.3333 0.4153; neighbours 1 O at 0.96 Å
O ×1 at 0.3333 0.6667 0.7994; neighbours 1 H at 0.97 Å, 3 Ca at 2.35 Å
O ×1 at 0.6667 0.3333 0.2064; neighbours 1 H at 0.96 Å, 3 Ca at 2.45 Å
Volume 58.3 Å³ per formula unit, formation energy -219 kcal/mol
Same arrangement of atoms: CdH2O2, NiH2O2

CaH16O10
Space group C2/c (No. 15), 108 atoms in the conventional cell
Cell: a = 8.698 Å, b = 8.714 Å, c = 10.833 Å, β = 90.45 °
Ca ×4 at 0.0000 0.0068 0.7500; neighbours 8 O at 2.47 Å
H ×8 at 0.8231 0.4563 0.8539; neighbours 1 O at 1.00 Å
H ×8 at 0.7139 0.4192 0.9648; neighbours 1 O at 0.98 Å
H ×8 at 0.2663 0.7095 0.8643; neighbours 1 O at 0.98 Å
H ×8 at 0.1725 0.5592 0.8501; neighbours 1 O at 1.00 Å
H ×8 at 0.7931 0.7733 0.8654; neighbours 1 O at 0.98 Å
H ×8 at 0.9462 0.6845 0.8505; neighbours 1 O at 1.00 Å
H ×8 at 0.0490 0.3360 0.8529; neighbours 1 O at 1.00 Å
H ×8 at 0.0814 0.2196 0.9614; neighbours 1 O at 0.98 Å
O ×8 at 0.9992 0.5097 0.8187; neighbours 1 O at 1.49 Å
O ×8 at 0.7202 0.4136 0.8747; neighbours 2 H at 0.98–1.00 Å, 1 Ca at 2.47 Å
O ×8 at 0.2783 0.5982 0.8699; neighbours 2 H at 0.98–1.00 Å, 1 Ca at 2.47 Å
O ×8 at 0.9044 0.7878 0.8722; neighbours 2 H at 0.98–1.00 Å, 1 Ca at 2.47 Å
O ×8 at 0.0891 0.2310 0.8719; neighbours 2 H at 0.98–1.00 Å, 1 Ca at 2.48 Å
Volume 205.3 Å³ per formula unit, formation energy -776 kcal/mol

CaH16O10
Space group Cc (No. 9), 108 atoms in the conventional cell
Cell: a = 8.837 Å, b = 8.762 Å, c = 10.811 Å, β = 91.31 °
Ca ×4 at 0.4914 0.4985 0.7533; neighbours 8 O at 2.37–2.58 Å
H ×4 at 0.9541 0.6793 0.6537; neighbours 1 O at 0.97 Å
H ×4 at 0.7971 0.7541 0.6390; neighbours 1 O at 0.98 Å
H ×4 at 0.0612 0.3052 0.6534; neighbours 1 O at 0.98 Å
H ×4 at 0.0907 0.2044 0.5389; neighbours 1 O at 0.98 Å
H ×4 at 0.1993 0.5478 0.6432; neighbours 1 O at 0.96 Å
H ×4 at 0.2937 0.5955 0.4795; neighbours 1 O at 1.01 Å
H ×4 at 0.7075 0.4066 0.5483; neighbours 1 O at 0.98 Å
H ×4 at 0.7424 0.2688 0.6375; neighbours 1 O at 1.03 Å
H ×4 at 0.2068 0.2402 0.3677; neighbours 1 O at 0.98 Å
H ×4 at 0.0530 0.3230 0.3570; neighbours 1 O at 0.99 Å
H ×4 at 0.9493 0.6781 0.3645; neighbours 1 O at 0.99 Å
H ×4 at 0.9181 0.7941 0.4699; neighbours 1 O at 0.98 Å
H ×4 at 0.7322 0.2988 0.3747; neighbours 1 O at 0.98 Å
H ×4 at 0.8165 0.4511 0.3614; neighbours 1 O at 0.99 Å
H ×4 at 0.1869 0.5555 0.3650; neighbours 1 O at 0.98 Å
H ×4 at 0.8790 0.4506 0.6760; neighbours 1 O at 1.00 Å
O ×4 at 0.9055 0.7767 0.6345; neighbours 2 H at 0.97 Å, 1 Ca at 2.44 Å
O ×4 at 0.1061 0.2079 0.6291; neighbours 2 H at 0.98 Å, 1 Ca at 2.50 Å
O ×4 at 0.2927 0.6003 0.6279; neighbours 1 H at 0.96 Å, 1 Ca at 2.37 Å
O ×4 at 0.7161 0.3835 0.6365; neighbours 2 H at 0.98–1.03 Å, 1 Ca at 2.58 Å
O ×4 at 0.0983 0.2223 0.3768; neighbours 2 H at 0.98 Å, 1 Ca at 2.52 Å
O ×4 at 0.9100 0.7822 0.3802; neighbours 2 H at 0.98–0.99 Å, 1 Ca at 2.48 Å
O ×4 at 0.7154 0.4093 0.3793; neighbours 2 H at 0.98 Å, 1 Ca at 2.51 Å
O ×4 at 0.2858 0.6003 0.3859; neighbours 2 H at 0.98–1.01 Å, 1 Ca at 2.49 Å
O ×4 at 0.9863 0.4837 0.6927; neighbours 1 H at 1.00 Å, 1 O at 1.47 Å
O ×4 at 0.9943 0.5027 0.3283; neighbours 1 O at 1.47 Å
Volume 209.2 Å³ per formula unit, formation energy -766 kcal/mol